## Crystal structure (calculated, from a machine-learned potential, ±0.05 eV per atom)

VRhSi
Space group F-43m (No. 216), 12 atoms in the conventional cell
Cell: a = 5.672 Å
V ×4; neighbours 4 Rh at 2.46 Å, 6 Si at 2.84 Å
Si ×4; neighbours 4 Rh at 2.46 Å, 6 V at 2.84 Å
Rh ×4; neighbours 4 V at 2.46 Å, 4 Si at 2.46 Å
Volume 45.6 Å³ per formula unit, formation energy -1.46 eV per formula unit
Same arrangement of atoms: FeZnSb, ScPdBi, CoMnSe, KBaSn